## Crystal structures (computed, machine-learned potential, ±5 kJ/mol per atom)

### Cu2Se
Space group C2/m (No. 12), 24 atoms in the conventional cell
Cell: a = 7.428 Å, b = 4.134 Å, c = 12.851 Å, β = 101.28 °
Cu ×4 at 0.8851 0.0000 0.8236
Cu ×4 at 0.7516 0.5000 0.5589
Cu ×4 at 0.3891 0.0000 0.3329
Cu ×4 at 0.3386 0.5000 0.0275
Se ×4 at 0.5869 0.0000 0.8678
Se ×4 at 0.9201 0.0000 0.6300
Volume 48.4 Å³ per formula unit, formation energy -57 kJ/mol

### Ca8Mn7TiO21
Space group Pm (No. 6), 37 atoms in the conventional cell
Cell: a = 7.497 Å, b = 7.637 Å, c = 7.606 Å, β = 90.50 °
Ca ×2 at 0.2512 0.2518 0.2745
Ca ×2 at 0.2849 0.2612 0.7334
Ca ×2 at 0.7434 0.2639 0.2480
Ca ×2 at 0.7434 0.2650 0.7291
Ti ×1 at 0.0196 0.0000 0.9741
Mn ×1 at 0.0126 0.0000 0.5114
Mn ×1 at 0.9836 0.5000 0.9906
Mn ×1 at 0.9991 0.5000 0.4836
Mn ×1 at 0.4868 0.0000 0.0224
Mn ×1 at 0.5177 0.0000 0.4967
Mn ×1 at 0.4863 0.5000 0.9993
Mn ×1 at 0.5068 0.5000 0.4981
O ×1 at 0.1078 0.0000 0.7583
O ×1 at 0.0489 0.5000 0.2354
O ×1 at 0.9467 0.5000 0.7353
O ×1 at 0.5996 0.0000 0.2435
O ×1 at 0.4878 0.0000 0.7722
O ×1 at 0.5355 0.5000 0.7491
O ×1 at 0.2133 0.0000 0.1116
O ×1 at 0.2657 0.0000 0.4565
O ×1 at 0.2315 0.5000 0.9413
O ×1 at 0.2519 0.5000 0.5156
O ×1 at 0.7676 0.0000 0.5675
O ×1 at 0.7287 0.5000 0.0574
O ×1 at 0.7507 0.5000 0.4425
O ×2 at 0.9040 0.2053 0.9950
O ×2 at 0.9989 0.2465 0.4694
O ×2 at 0.4698 0.2533 0.0366
O ×2 at 0.5054 0.2550 0.4828
Volume 435.5 Å³ per formula unit, formation energy -9511 kJ/mol

### Sr2CoSO3
Space group P4/nmm (No. 129), 14 atoms in the conventional cell, origin choice 2
Cell: a = 3.929 Å, c = 13.383 Å
Sr ×2 at 0.2500 0.2500 0.1420
Sr ×2 at 0.2500 0.2500 0.4000
Co ×2 at 0.7500 0.7500 0.2749
S ×2 at 0.7500 0.7500 0.0938
O ×4 at 0.2500 0.7500 0.2713
O ×2 at 0.7500 0.7500 0.4169
Volume 103.3 Å³ per formula unit, formation energy -1366 kJ/mol

### LaNi3CuAl
Space group P-6m2 (No. 187), 6 atoms in the conventional cell
Cell: a = 5.249 Å, c = 3.846 Å
La ×1 at 0.0000 0.0000 0.0000
Al ×1 at 0.3333 0.6667 0.0000
Cu ×1 at 0.6667 0.3333 0.0000
Ni ×3 at 0.9991 0.4996 0.5000
Volume 91.8 Å³ per formula unit, formation energy -212 kJ/mol

### ErFeC2
Space group Amm2 (No. 38), 8 atoms in the conventional cell
Cell: a = 3.474 Å, b = 4.533 Å, c = 5.984 Å
Er ×2 at 0.5000 0.5000 0.4953
Fe ×2 at 0.0000 0.5000 0.8893
C ×4 at 0.0000 0.6546 0.2002
Volume 47.1 Å³ per formula unit, formation energy -120 kJ/mol

### Fe4MoC14Te2S2O14
Space group Pna2_1 (No. 33), 148 atoms in the conventional cell
Cell: a = 14.268 Å, b = 11.419 Å, c = 15.217 Å
Fe ×4 at 0.0085 0.4318 0.5954
Fe ×4 at 0.9065 0.8410 0.4688
Fe ×4 at 0.8704 0.7554 0.6909
Fe ×4 at 0.7388 0.9325 0.0732
Te ×4 at 0.7620 0.7767 0.5564
Te ×4 at 0.3735 0.9949 0.6911
Mo ×4 at 0.6069 0.1064 0.0246
C ×4 at 0.1319 0.0893 0.2015
C ×4 at 0.9854 0.1528 0.9076
C ×4 at 0.5138 0.2045 0.6537
C ×4 at 0.0951 0.0065 0.9978
C ×4 at 0.7276 0.2292 0.2647
C ×4 at 0.1899 0.0876 0.4770
C ×4 at 0.4579 0.7617 0.7762
C ×4 at 0.4036 0.8947 0.0154
C ×4 at 0.2498 0.2111 0.6195
C ×4 at 0.5883 0.9863 0.6630
C ×4 at 0.9919 0.4028 0.9480
C ×4 at 0.1639 0.1463 0.8719
C ×4 at 0.3207 0.8990 0.4100
C ×4 at 0.6675 0.5002 0.6339
S ×4 at 0.1069 0.6021 0.9984
S ×4 at 0.9830 0.7668 0.5858
O ×4 at 0.7830 0.5938 0.3441
O ×4 at 0.3472 0.8686 0.9658
O ×4 at 0.9804 0.7908 0.1913
O ×4 at 0.8692 0.0098 0.7093
O ×4 at 0.4057 0.4092 0.5151
O ×4 at 0.2427 0.3032 0.6481
O ×4 at 0.5705 0.9040 0.4007
O ×4 at 0.7121 0.7133 0.8121
O ×4 at 0.0833 0.8535 0.3697
O ×4 at 0.7912 0.8627 0.3100
O ×4 at 0.1371 0.5650 0.7086
O ×4 at 0.3911 0.4609 0.1760
O ×4 at 0.5121 0.7666 0.8309
O ×4 at 0.3574 0.6027 0.9173
Volume 619.8 Å³ per formula unit, formation energy -2562 kJ/mol